## Crystal structures (computed, ±0.05 eV/atom)

### CdH12C4N4I2O4
Space group Fdd2 (No. 43), 216 atoms in the conventional cell
Cell: a = 12.699 Å, b = 26.140 Å, c = 8.354 Å
Cd ×8 at 0.7500 0.7500 0.6887
H ×16 at 0.2218 0.6407 0.6551
H ×16 at 0.6956 0.5872 0.0402
H ×16 at 0.1310 0.7386 0.7526
H ×16 at 0.1471 0.7596 0.5557
H ×16 at 0.7245 0.6293 0.8020
H ×16 at 0.9706 0.7656 0.5112
C ×16 at 0.7337 0.6505 0.9140
C ×16 at 0.9956 0.7543 0.6313
I ×16 at 0.2259 0.6684 0.9689
N ×16 at 0.7227 0.6233 0.0466
N ×16 at 0.0993 0.7525 0.6501
O ×16 at 0.7539 0.6969 0.9135
O ×16 at 0.9314 0.7457 0.7399
Volume 346.7 Å³ per formula unit, formation energy −0.549 eV/atom

### CdH27Si3C9PI2
Space group P2_12_12_1 (No. 19), 344 atoms in the conventional cell
Cell: a = 14.883 Å, b = 15.606 Å, c = 17.750 Å
Cd: neighbours 1 P at 2.54 Å, 3 I at 2.71–2.88 Å
Si: neighbours 3 C at 1.86 Å, 1 P at 2.27 Å
P: neighbours 3 Si at 2.27 Å, 1 Cd at 2.54 Å
H: neighbours 1 C at 1.09 Å
C: neighbours 3 H at 1.09 Å, 1 Si at 1.86 Å
I: neighbours 1 to 2 Cd at 2.71–2.88 Å
Volume 515.3 Å³ per formula unit, formation energy −0.269 eV/atom

K2CdZrH16C8O24
Space group I-4 (No. 82), 104 atoms in the conventional cell
Cell: a = 11.174 Å, c = 8.794 Å
K ×2 at 0.0000 0.0000 0.0000; neighbours 8 O at 2.71–2.87 Å
K ×2 at 0.5000 0.0000 0.2500; neighbours 8 O at 2.83 Å
Zr ×2 at 0.5000 0.0000 0.7500; neighbours 8 O at 2.17–2.23 Å
Cd ×2 at 0.5000 0.5000 0.0000; neighbours 8 O at 2.33–2.47 Å
H ×8 at 0.4069 0.2410 0.5135; neighbours 1 O at 0.97 Å
H ×8 at 0.3316 0.2513 0.3665; neighbours 1 O at 0.97 Å
H ×8 at 0.2536 0.1662 0.1174; neighbours 1 O at 0.97 Å
H ×8 at 0.2437 0.0904 0.2649; neighbours 1 O at 0.97 Å
C ×8 at 0.7708 0.0071 0.7118; neighbours 2 O at 1.22–1.28 Å, 1 C at 1.53 Å
C ×8 at 0.7239 0.9996 0.5488; neighbours 2 O at 1.24–1.26 Å, 1 C at 1.53 Å
O ×8 at 0.6878 0.0056 0.8128; neighbours 1 C at 1.28 Å, 1 Zr at 2.17 Å
O ×8 at 0.8786 0.0145 0.7342; neighbours 1 C at 1.22 Å, 1 Cd at 2.47 Å, 1 K at 2.71 Å
O ×8 at 0.7964 0.9981 0.4423; neighbours 1 C at 1.24 Å, 1 Cd at 2.33 Å
O ×8 at 0.6111 0.9952 0.5393; neighbours 1 C at 1.26 Å, 1 Zr at 2.23 Å, 1 K at 2.83 Å
O ×8 at 0.3511 0.2926 0.4608; neighbours 2 H at 0.97 Å, 1 K at 2.87 Å
O ×8 at 0.2953 0.1457 0.2110; neighbours 2 H at 0.97 Å, 1 K at 2.83 Å
Volume 549.0 Å³ per formula unit, formation energy −1.432 eV/atom

CdH9C2N4O10
Space group P2_12_12_1 (No. 19), 104 atoms in the conventional cell
Cell: a = 7.287 Å, b = 8.182 Å, c = 17.257 Å
Cd ×4 at 0.2390 0.2734 0.7525; neighbours 6 O at 2.22–2.36 Å
H ×4 at 0.9849 0.5746 0.9972; neighbours 1 N at 1.01 Å
H ×4 at 0.1178 0.6953 0.9351; neighbours 1 N at 1.01 Å
H ×4 at 0.4336 0.8461 0.5660; neighbours 1 N at 1.02 Å
H ×4 at 0.5178 0.0017 0.5055; neighbours 1 N at 1.02 Å
H ×4 at 0.8818 0.3470 0.7088; neighbours 1 O at 0.98 Å
H ×4 at 0.8878 0.1560 0.7083; neighbours 1 O at 0.98 Å
H ×4 at 0.6034 0.1840 0.7917; neighbours 1 O at 0.98 Å
H ×4 at 0.6061 0.3743 0.7852; neighbours 1 O at 0.97 Å
H ×4 at 0.0290 0.3445 0.9211; neighbours 1 C at 1.09 Å
C ×4 at 0.0884 0.4603 0.9024; neighbours 1 H at 1.09 Å, 1 O at 1.26 Å, 1 N at 1.31 Å
C ×4 at 0.3873 0.0779 0.6016; neighbours 1 O at 1.22 Å, 1 N at 1.30 Å
N ×4 at 0.0659 0.5845 0.9496; neighbours 2 H at 1.01 Å, 1 C at 1.31 Å
N ×4 at 0.4492 0.9670 0.5540; neighbours 2 H at 1.02 Å, 1 C at 1.30 Å
N ×4 at 0.2142 0.5206 0.6132; neighbours 3 O at 1.23–1.28 Å
N ×4 at 0.2900 0.0194 0.8893; neighbours 3 O at 1.23–1.28 Å
O ×4 at 0.1718 0.4730 0.8391; neighbours 1 C at 1.26 Å, 1 Cd at 2.27 Å
O ×4 at 0.3071 0.0624 0.6634; neighbours 1 C at 1.22 Å, 1 Cd at 2.36 Å
O ×4 at 0.3058 0.4986 0.6757; neighbours 1 N at 1.28 Å, 1 Cd at 2.32 Å
O ×4 at 0.2186 0.6556 0.5814; neighbours 1 N at 1.23 Å
O ×4 at 0.1246 0.4049 0.5865; neighbours 1 N at 1.24 Å
O ×4 at 0.2052 0.0356 0.8246; neighbours 1 N at 1.28 Å, 1 Cd at 2.32 Å
O ×4 at 0.3527 0.1411 0.9218; neighbours 1 N at 1.23 Å
O ×4 at 0.3054 0.8803 0.9171; neighbours 1 N at 1.24 Å
O ×4 at 0.9384 0.2525 0.7339; neighbours 2 H at 0.98 Å, 1 Cd at 2.22 Å
O ×4 at 0.5421 0.2774 0.7676; neighbours 2 H at 0.97 Å, 1 Cd at 2.22 Å
Volume 257.2 Å³ per formula unit, formation energy −0.623 eV/atom